Crystal structure (calculated, machine-learned potential, ±0.03 eV/atom)

### Li8MgCo13O28
Space group P1 (No. 1), 50 atoms in the conventional cell
Cell: a = 7.406 Å, b = 7.991 Å, c = 8.532 Å, α = 101.73 °, β = 104.54 °, γ = 105.72 °
Li ×1 at 0.5212 0.0085 0.4895
Li ×1 at 0.2249 0.1545 0.3462
Li ×1 at 0.9262 0.2851 0.2180
Li ×1 at 0.6444 0.4305 0.0723
Li ×1 at 0.3579 0.5699 0.9288
Li ×1 at 0.0586 0.7000 0.7979
Li ×1 at 0.7684 0.8484 0.6502
Li ×1 at 0.1447 0.9280 0.5718
Mg ×1 at 0.4999 0.5006 0.5000
Co ×1 at 0.7127 0.1419 0.8565
Co ×1 at 0.3575 0.0719 0.9309
Co ×1 at 0.9989 0.9984 0.9980
Co ×1 at 0.0705 0.2138 0.7866
Co ×1 at 0.4280 0.2863 0.7154
Co ×1 at 0.7852 0.3562 0.6436
Co ×1 at 0.1414 0.4264 0.5709
Co ×1 at 0.8570 0.5718 0.4280
Co ×1 at 0.2152 0.6425 0.3556
Co ×1 at 0.5748 0.7178 0.2866
Co ×1 at 0.9287 0.7861 0.2128
Co ×1 at 0.6427 0.9289 0.0701
Co ×1 at 0.2864 0.8585 0.1440
O ×1 at 0.9195 0.0159 0.1896
O ×1 at 0.9830 0.2224 0.9759
O ×1 at 0.4373 0.0580 0.7354
O ×1 at 0.7951 0.1262 0.6653
O ×1 at 0.6335 0.1588 0.0495
O ×1 at 0.2705 0.0825 0.1206
O ×1 at 0.3467 0.3002 0.9074
O ×1 at 0.7013 0.3676 0.8370
O ×1 at 0.5076 0.2575 0.5262
O ×1 at 0.1541 0.1966 0.5916
O ×1 at 0.8696 0.3456 0.4506
O ×1 at 0.0613 0.4417 0.7640
O ×1 at 0.7930 0.5919 0.6253
O ×1 at 0.4042 0.5069 0.7040
O ×1 at 0.5956 0.4948 0.2961
O ×1 at 0.2062 0.4077 0.3746
O ×1 at 0.9386 0.5577 0.2361
O ×1 at 0.1300 0.6566 0.5500
O ×1 at 0.8524 0.8032 0.4111
O ×1 at 0.4931 0.7446 0.4740
O ×1 at 0.3017 0.6338 0.1642
O ×1 at 0.6535 0.7006 0.0932
O ×1 at 0.7270 0.9167 0.8782
O ×1 at 0.3652 0.8415 0.9518
O ×1 at 0.2043 0.8755 0.3396
O ×1 at 0.5577 0.9414 0.2613
O ×1 at 0.0146 0.7748 0.0227
O ×1 at 0.0812 0.9813 0.8024
Volume 450.1 Å³ per formula unit, formation energy -1.527 eV/atom

Crystal structures (±1.2 kcal/mol per atom)

### Mg3Si4
Space group P1 (No. 1), 14 atoms in the conventional cell
Cell: a = 5.548 Å, b = 7.264 Å, c = 7.340 Å, α = 108.75 °, β = 99.23 °, γ = 107.62 °
Mg ×1 at 0.9149 0.6065 0.5539
Mg ×1 at 0.4493 0.7526 0.3952
Mg ×1 at 0.4559 0.1031 0.8173
Mg ×1 at 0.5730 0.7272 0.9429
Mg ×1 at 0.0086 0.9781 0.3787
Mg ×1 at 0.1147 0.2819 0.1556
Si ×1 at 0.9997 0.3244 0.7378
Si ×1 at 0.1580 0.9052 0.0082
Si ×1 at 0.0326 0.5863 0.0475
Si ×1 at 0.6500 0.4746 0.1586
Si ×1 at 0.8901 0.9824 0.7526
Si ×1 at 0.5598 0.2120 0.5240
Si ×1 at 0.3147 0.4399 0.5665
Si ×1 at 0.6252 0.1259 0.2080
Volume 127.9 Å³ per formula unit, formation energy 15 kcal/mol

### Tb5Pt3
Space group P6_3/mcm (No. 193), 16 atoms in the conventional cell
Cell: a = 8.427 Å, c = 6.122 Å
Tb ×4 at 0.3333 0.6667 0.5000
Tb ×6 at 0.7487 0.0000 0.2500
Pt ×6 at 0.3932 0.0000 0.2500
Volume 188.2 Å³ per formula unit, formation energy -176 kcal/mol

### MgCr2O4
Space group Imma (No. 74), 28 atoms in the conventional cell
Cell: a = 5.891 Å, b = 6.156 Å, c = 7.858 Å
Mg ×4 at 0.5000 0.5000 0.0000
Cr ×4 at 0.5000 0.7500 0.3702
Cr ×4 at 0.2500 0.2500 0.2500
O ×8 at 0.2335 0.2500 0.5031
O ×8 at 0.0000 0.0331 0.2422
Volume 71.2 Å³ per formula unit, formation energy -388 kcal/mol